## Lowest-energy products of mixtures of solids, 0 K (computed)

HCl + BaCl2: no products of lower energy found
GeCl4 + Ag: no products of lower energy found


TlBr3 + CoBr2: no products of lower energy found
SbCl3 + 3 Li -> Sb + 3 LiCl   -839 ± 13 kJ/mol
3 ZnI2 + 2 Ac -> 3 Zn + 2 AcI3   -630 ± 20 kJ/mol


3 AgF + In = 3 Ag + InF3
Formation energies (kJ/mol): AgF -204.1; In 0.0; Ag 0.0; InF3 -1060.7.
ΔE = 3×(0.0) + 1×(-1060.7) − 3×(-204.1) − 1×(0.0) ≈ -448 ± 13 kJ/mol

ZnTe + Y2Te3: no products of lower energy found

NiO + Tl2O3: no products of lower energy found

Tc2O7 + Au2O3: no products of lower energy found

CCl3 + Ir = C + IrCl3
Formation energies (kJ/mol): CCl3 -111; Ir 0; C 0; IrCl3 -257.
ΔE = 1×(0) + 1×(-257) − 1×(-111) − 1×(0) = -146 ± 10 kJ/mol

6 SmBr3 + 5 Tb = Sm6Br13 + 5 TbBr
Formation energies (kJ/mol): SmBr3 -828.6; Tb 0.0; Sm6Br13 -4220.2; TbBr -269.2.
ΔE = 1×(-4220.2) + 5×(-269.2) − 6×(-828.6) − 5×(0.0) ≈ -595 ± 60 kJ/mol

Ce2O3 + In: no products of lower energy found

GaF3 + GeF4: no products of lower energy found


HoBr3 + Ni: no products of lower energy found
SbI3 + Ac = Sb + AcI3   -123 ± 2 kcal/mol
BaS + Gd2S3 = BaGd2S4   -6 ± 4 kcal/mol
2 KF + LuF3 = K2LuF5   -17 ± 1.3 kcal/mol
14 In2Te3 + Os = 4 In7Te10 + OsTe2   -11 ± 40 kcal/mol
HgI2 + Mg = Hg + MgI2   -63 ± 1.8 kcal/mol
MgI2 + Nd = Mg + NdI2   -17 ± 1.8 kcal/mol
DyN + Th: no products of lower energy found


LiCl + Th: no products of lower energy found

ScI3 + La ⟶ Sc + LaI3
Formation energies (kJ/mol): ScI3 -501; La 0; Sc 0; LaI3 -673.
ΔE = 1×(0) + 1×(-673) − 1×(-501) − 1×(0) = -172 ± 10 kJ/mol

CeO2 + BeO: no products of lower energy found

2 Hg2Br2 + Pa ⟶ 4 Hg + PaBr4
Formation energies (kJ/mol): Hg2Br2 -190.6; Pa 0.0; Hg 0.0; PaBr4 -818.5.
ΔE = 4×(0.0) + 1×(-818.5) − 2×(-190.6) − 1×(0.0) ≈ -437 ± 17 kJ/mol


OsTe2 + Zr ⟶ Os + ZrTe2   -59 ± 4 kcal/mol
TcCl4 + 2 Ba ⟶ Tc + 2 BaCl2   -321 ± 3 kcal/mol
PrCl3 + GeCl4: no products of lower energy found